Polymorphs of H12P2N7Cl (calculated, machine-learned potential, ±3 kcal/mol)

a) P-1, 240.0 Å³ per formula unit, energy above the lowest 81.0 kcal/mol; a = 5.784 Å, b = 7.281 Å, c = 11.783 Å, α = 89.3 °, β = 84.4 °, γ = 76.4 °
   P: 0 to 1 H at 1.40 Å, 3 to 4 N at 1.62–1.75 Å, 0 to 1 P at 2.19 Å
   H: 0 to 1 N at 1.01–1.03 Å, 0 to 1 P at 1.40 Å
   N: 0 to 3 H at 1.01–1.03 Å, 0 to 2 P at 1.62–1.75 Å, 0 to 1 N at 1.25 Å

b) P-1, 207.1 Å³ per formula unit, energy above the lowest 0.0 kcal/mol; a = 5.786 Å, b = 7.279 Å, c = 10.784 Å, α = 108.9 °, β = 104.1 °, γ = 91.2 °
   P: 4 N at 1.59–1.65 Å
   H: 1 N at 1.01 Å
   N: 0 to 2 H at 1.01 Å, 1 to 2 P at 1.59–1.65 Å

Lowest-energy products of mixtures of solids, 0 K

6 HCl + 2 Bi ⟶ 3 H2 + 2 BiCl3
Formation energies (eV): HCl -1.240; Bi 0.000; H2 0.000; BiCl3 -4.024.
ΔE = 3×(0.000) + 2×(-4.024) − 6×(-1.240) − 2×(0.000) ≈ -0.61 ± 0.7 eV

CdF2 + PdF2: no products of lower energy found

BeS + CdS: no products of lower energy found

Lu2O3 + Rb: no products of lower energy found

2 HCl + Ca = H2 + CaCl2   -134 ± 6 kcal/mol
GaF3 + Pt: no products of lower energy found
3 PbCl4 + 2 Bi = 2 BiCl3 + 3 PbCl2   -195 ± 8 kcal/mol

Polymorphs of H4NClO4 (±7 meV/atom)

A) Pna2_1, 94.0 Å³ per formula unit, relative energy 0 meV/atom; a = 9.054 Å, b = 7.318 Å, c = 5.674 Å
   H: 1 N at 1.02 Å
   N: 4 H at 1.02 Å
   Cl: 4 O at 1.43–1.46 Å
   O: 1 Cl at 1.43–1.46 Å

B) Pnma, 93.8 Å³ per formula unit, relative energy 0 meV/atom; a = 8.691 Å, b = 5.983 Å, c = 7.217 Å
   H: 1 N at 1.02 Å
   N: 4 H at 1.02 Å
   Cl: 4 O at 1.43 Å
   O: 1 Cl at 1.43 Å

Lowest-energy products of mixtures of solids, 0 K

HCl + IrCl3: no products of lower energy found
9 Er2S3 + 5 Al2S3 -> 2 Er9Al5S21   −145 ± 90 kJ/mol
ReO2 + La2O3 -> La2ReO5   −104 ± 13 kJ/mol

Polymorphs of MgH6N2Cl2

a) C2, 121.8 Å³ per formula unit, energy above the lowest 1 meV/atom; a = 8.125 Å, b = 8.062 Å, c = 3.720 Å, β = 91.4 °
   Mg (0.000, 0.008, 0.000): 2 N at 2.14 Å, 4 Cl at 2.54 Å
   H (0.812, 0.608, 0.149): 1 N at 1.02 Å
   H (0.815, 0.511, 0.769): 1 N at 1.02 Å
   H (0.188, 0.406, 0.859): 1 N at 1.02 Å
   N (0.237, 0.508, 0.985): 3 H at 1.02 Å, 1 Mg at 2.14 Å
   Cl (0.000, 0.793, 0.500): 2 Mg at 2.54 Å
   Cl (0.000, 0.222, 0.500): 2 Mg at 2.54 Å
b) Imma, 121.9 Å³ per formula unit, energy above the lowest 0 meV/atom; a = 7.418 Å, b = 8.105 Å, c = 8.108 Å
   Mg (0.500, 0.250, 0.755): 2 N at 2.14 Å, 4 Cl at 2.52–2.56 Å
   H (0.500, 0.929, 0.654): 1 N at 1.02 Å
   H (0.608, 0.941, 0.828): 1 N at 1.02 Å
   N (0.500, 0.986, 0.765): 3 H at 1.02 Å, 1 Mg at 2.14 Å
   Cl (0.742, 0.750, 0.464): 2 Mg at 2.52–2.56 Å